Relaxed crystal structures (calculated, ±0.03 eV/atom)

Li4Cu3Mn3Fe2O16
Space group Cm (No. 8), 56 atoms in the conventional cell
Cell: a = 9.927 Å, b = 5.704 Å, c = 9.325 Å, β = 90.83 °
Li ×2 at 0.8325 0.5000 0.8952; neighbours 4 O at 1.91–1.96 Å
Li ×2 at 0.9994 0.0000 0.9977; neighbours 4 O at 1.75–1.88 Å
Li ×2 at 0.9977 0.0000 0.4942; neighbours 4 O at 1.74–1.91 Å
Li ×2 at 0.6656 0.0000 0.3918; neighbours 4 O at 1.88–2.00 Å
Mn ×2 at 0.6717 0.5000 0.2150; neighbours 6 O at 1.87–1.95 Å
Mn ×4 at 0.5852 0.7543 0.7150; neighbours 6 O at 1.87–1.94 Å, 1 Mn at 2.80 Å
Fe ×2 at 0.8367 0.5000 0.4916; neighbours 6 O at 1.95–2.06 Å
Fe ×2 at 0.6697 0.0000 0.9967; neighbours 6 O at 1.88–2.14 Å
Cu ×4 at 0.9161 0.2546 0.2136; neighbours 6 O at 1.91–2.01 Å
Cu ×2 at 0.8310 0.0000 0.7139; neighbours 6 O at 1.94–1.99 Å
O ×4 at 0.9224 0.2470 0.6004; neighbours 1 Li at 1.88 Å, 1 Mn at 1.93 Å, 1 Fe at 1.95 Å, 1 Cu at 1.99 Å
O ×2 at 0.9810 0.5000 0.3420; neighbours 1 Li at 1.88 Å, 2 Cu at 1.95 Å, 1 Fe at 2.01 Å
O ×2 at 0.8275 0.5000 0.1056; neighbours 1 Mn at 1.87 Å, 2 Cu at 1.93 Å, 1 Li at 1.96 Å
O ×2 at 0.5061 0.5000 0.3076; neighbours 1 Li at 1.74 Å, 1 Mn at 1.87 Å, 2 Cu at 1.91 Å
O ×2 at 0.5055 0.5000 0.8106; neighbours 1 Li at 1.75 Å, 2 Mn at 1.88 Å, 1 Cu at 1.94 Å
O ×4 at 0.7543 0.2803 0.3381; neighbours 1 Mn at 1.88 Å, 1 Li at 1.90 Å, 1 Cu at 2.00 Å, 1 Fe at 2.06 Å
O ×2 at 0.8359 0.0000 0.0955; neighbours 1 Li at 1.87 Å, 1 Fe at 1.88 Å, 2 Cu at 1.98 Å
O ×2 at 0.6613 0.5000 0.6044; neighbours 1 Li at 1.91 Å, 2 Mn at 1.94 Å, 1 Fe at 2.05 Å
O ×4 at 0.7356 0.7738 0.8373; neighbours 1 Mn at 1.87 Å, 1 Li at 1.91 Å, 1 Cu at 1.98 Å, 1 Fe at 2.08 Å
O ×2 at 0.6601 0.0000 0.6065; neighbours 2 Mn at 1.89 Å, 1 Cu at 1.96 Å, 1 Li at 2.00 Å
O ×4 at 0.5865 0.7434 0.0991; neighbours 1 Li at 1.88 Å, 1 Fe at 1.94 Å, 1 Mn at 1.95 Å, 1 Cu at 2.01 Å
O ×2 at 0.5172 0.0000 0.8326; neighbours 2 Mn at 1.91 Å, 1 Li at 1.93 Å, 1 Fe at 2.14 Å
Volume 264.0 Å³ per formula unit, formation energy -1.533 eV/atom

CaNdEuSbO6
Space group F-43m (No. 216), 40 atoms in the conventional cell
Cell: a = 8.389 Å
Ca ×4 at 0.5000 0.0000 0.5000; neighbours 12 O at 2.97 Å
Nd ×4 at 0.7500 0.7500 0.2500; neighbours 6 O at 2.24 Å
Eu ×4 at 0.5000 0.5000 0.5000; neighbours 12 O at 2.97 Å
Sb ×4 at 0.2500 0.7500 0.2500; neighbours 6 O at 1.95 Å
O ×24 at 0.5172 0.7500 0.7500; neighbours 1 Sb at 1.95 Å, 1 Nd at 2.24 Å, 2 Eu at 2.97 Å, 2 Ca at 2.97 Å
Volume 147.6 Å³ per formula unit, formation energy -2.785 eV/atom

Li3NSO3
Space group Pmn2_1 (No. 31), 16 atoms in the conventional cell
Cell: a = 6.100 Å, b = 5.306 Å, c = 4.767 Å
Li ×2 at 0.0000 0.3554 0.5177; neighbours 3 O at 2.00–2.10 Å, 1 N at 2.03 Å
Li ×4 at 0.7420 0.8261 0.5067; neighbours 3 O at 1.91–1.97 Å, 1 N at 1.96 Å
S ×2 at 0.5000 0.3314 0.5024; neighbours 1 N at 1.48 Å, 3 O at 1.52 Å
N ×2 at 0.5000 0.5970 0.5948; neighbours 1 S at 1.48 Å, 3 Li at 1.96–2.03 Å
O ×2 at 0.0000 0.7017 0.6858; neighbours 1 S at 1.52 Å, 3 Li at 1.91–2.00 Å
O ×4 at 0.6981 0.1800 0.5997; neighbours 1 S at 1.52 Å, 3 Li at 1.95–2.10 Å
Volume 77.1 Å³ per formula unit, formation energy -1.712 eV/atom

Hg3NbF6
Space group P-31m (No. 162), 10 atoms in the conventional cell
Cell: a = 4.990 Å, c = 7.505 Å
Nb ×1 at 0.0000 0.0000 0.0000; neighbours 6 F at 1.90 Å
Hg ×1 at 0.0000 0.0000 0.5000; neighbours 6 Hg at 2.88 Å
Hg ×2 at 0.3333 0.6667 0.5000; neighbours 6 Hg at 2.88 Å
F ×6 at 0.3048 0.0000 0.1508; neighbours 1 Nb at 1.90 Å
Volume 161.8 Å³ per formula unit, formation energy -2.190 eV/atom

Relaxed crystal structures (±5 kJ/mol per atom)

### ZrFeSi2
Space group Cmce (No. 64), 96 atoms in the conventional cell
Cell: a = 5.131 Å, b = 18.811 Å, c = 14.113 Å
Zr ×8; neighbours 7 Si at 2.68–2.86 Å, 5 Fe at 2.99–3.13 Å, 5 Zr at 3.21–3.64 Å
Zr ×8; neighbours 8 Si at 2.73–2.84 Å, 5 Fe at 2.93–3.21 Å, 4 Zr at 3.26–3.98 Å
Zr ×8; neighbours 8 Si at 2.73–2.87 Å, 4 Fe at 2.95–3.04 Å, 5 Zr at 3.26–3.98 Å
Fe ×8; neighbours 6 Si at 2.39–2.44 Å, 2 Fe at 2.57 Å, 4 Zr at 2.95–3.01 Å
Fe ×8; neighbours 6 Si at 2.42–2.47 Å, 2 Fe at 2.57 Å, 4 Zr at 2.93–2.99 Å
Fe ×8; neighbours 6 Si at 2.31–2.49 Å, 6 Zr at 3.04–3.21 Å
Si ×8; neighbours 2 Fe at 2.31 Å, 2 Si at 2.48–2.66 Å, 4 Zr at 2.84–2.87 Å
Si ×8; neighbours 2 Fe at 2.34 Å, 2 Si at 2.57 Å, 6 Zr at 2.75–2.79 Å
Si ×8; neighbours 4 Fe at 2.44–2.47 Å, 3 Zr at 2.68–2.73 Å
Si ×8; neighbours 1 Si at 2.34 Å, 3 Fe at 2.43–2.46 Å, 3 Zr at 2.74–2.78 Å
Si ×8; neighbours 4 Fe at 2.39–2.42 Å, 4 Zr at 2.73–2.86 Å
Si ×8; neighbours 1 Si at 2.34 Å, 3 Fe at 2.42–2.49 Å, 3 Zr at 2.73–2.80 Å
Volume 56.8 Å³ per formula unit, formation energy -262 kJ/mol

### PrAl4
Space group I4/mmm (No. 139), 10 atoms in the conventional cell
Cell: a = 4.260 Å, c = 11.200 Å
Pr ×2; neighbours 16 Al at 3.26–3.52 Å, 4 Pr at 4.26 Å
Al ×4; neighbours 5 Al at 2.51–2.63 Å, 4 Pr at 3.26 Å
Al ×4; neighbours 8 Al at 2.63–3.01 Å, 4 Pr at 3.52 Å
Volume 101.6 Å³ per formula unit, formation energy -175 kJ/mol

### Mg3Fe2N4
Space group C2/c (No. 15), 36 atoms in the conventional cell
Cell: a = 9.890 Å, b = 7.259 Å, c = 5.567 Å, β = 90.05 °
Mg ×8; neighbours 5 N at 2.13–2.41 Å
Mg ×4; neighbours 6 N at 2.23–2.32 Å
Fe ×8; neighbours 4 N at 1.92–1.98 Å, 1 Fe at 2.41 Å
N ×8; neighbours 2 Fe at 1.97 Å, 4 Mg at 2.13–2.32 Å
N ×8; neighbours 2 Fe at 1.92–1.95 Å, 4 Mg at 2.14–2.41 Å
Volume 99.9 Å³ per formula unit, formation energy -367 kJ/mol

### TiAs2O9
Space group P2_1/c (No. 14), 48 atoms in the conventional cell
Cell: a = 8.268 Å, b = 5.273 Å, c = 15.044 Å, β = 105.61 °
Ti ×4; neighbours 6 O at 1.89–1.98 Å
As ×4; neighbours 4 O at 1.66–1.79 Å
As ×4; neighbours 4 O at 1.66–1.77 Å
O ×4; neighbours 1 As at 1.66 Å, 1 Ti at 1.97 Å
O ×4; neighbours 1 O at 1.49 Å, 1 As at 1.77 Å
O ×4; neighbours 1 As at 1.66 Å, 1 Ti at 1.98 Å
O ×4; neighbours 1 As at 1.66 Å, 1 Ti at 1.93 Å
O ×4; neighbours 1 O at 1.41 Å, 1 As at 1.79 Å
O ×4; neighbours 2 O at 1.41–1.49 Å
O ×4; neighbours 1 As at 1.67 Å, 1 Ti at 1.90 Å
O ×4; neighbours 1 As at 1.66 Å, 1 Ti at 1.89 Å
O ×4; neighbours 1 As at 1.66 Å, 1 Ti at 1.96 Å
Volume 157.9 Å³ per formula unit, formation energy -1703 kJ/mol